Crystal structures (computed, machine-learned potential, ±1.5 kcal/mol per atom)

### Na6Al4Ga4Si3S9O48
Space group P1 (No. 1), 222 atoms in the conventional cell
Cell: a = 8.361 Å, b = 14.557 Å, c = 21.455 Å, α = 89.65 °, β = 89.58 °, γ = 89.97 °
Na: neighbours 6 to 8 O at 2.17–3.04 Å
Al: neighbours 6 O at 1.70–2.21 Å
Ga: neighbours 5 to 6 O at 1.77–2.28 Å
Si: neighbours 4 O at 1.59–1.64 Å
S: neighbours 4 O at 1.44–1.49 Å
O: neighbours 0 to 1 Si at 1.59–1.64 Å, 0 to 1 Ga at 1.77–2.28 Å, 0 to 2 Na at 2.17–3.04 Å, 0 to 1 S at 1.44–1.49 Å, 0 to 1 Al at 1.70–2.21 Å
Volume 870.4 Å³ per formula unit, formation energy -3751 kcal/mol

---

### Cs2LiNbS4
Space group P-1 (No. 2), 16 atoms in the conventional cell
Cell: a = 6.887 Å, b = 7.207 Å, c = 9.736 Å, α = 96.98 °, β = 92.47 °, γ = 91.20 °
Cs ×2 at 0.3027 0.7552 0.0070; neighbours 9 S at 3.44–4.35 Å
Cs ×2 at 0.1276 0.1979 0.6545; neighbours 9 S at 3.49–4.04 Å
Li ×2 at 0.4037 0.6762 0.5719; neighbours 4 S at 2.42–2.50 Å
Nb ×2 at 0.7838 0.7063 0.7520; neighbours 4 S at 2.26–2.29 Å
S ×2 at 0.3793 0.0583 0.3304; neighbours 1 Nb at 2.26 Å, 1 Li at 2.47 Å, 5 Cs at 3.62–4.35 Å
S ×2 at 0.3961 0.5608 0.3234; neighbours 1 Nb at 2.29 Å, 2 Li at 2.46–2.50 Å, 4 Cs at 3.58–4.34 Å
S ×2 at 0.8024 0.7475 0.9859; neighbours 1 Nb at 2.26 Å, 5 Cs at 3.44–3.69 Å
S ×2 at 0.9129 0.3024 0.3307; neighbours 1 Nb at 2.27 Å, 1 Li at 2.42 Å, 4 Cs at 3.52–3.63 Å
Volume 239.5 Å³ per formula unit, formation energy -263 kcal/mol

---

### KEuMnBiO6
Space group F-43m (No. 216), 40 atoms in the conventional cell
Cell: a = 7.946 Å
K ×4 at 0.7500 0.7500 0.7500; neighbours 12 O at 2.81 Å
Eu ×4 at 0.2500 0.7500 0.7500; neighbours 12 O at 2.81 Å
Mn ×4 at 0.0000 0.5000 0.5000; neighbours 6 O at 1.91 Å
Bi ×4 at 0.0000 0.0000 0.5000; neighbours 6 O at 2.06 Å
O ×24 at 0.2410 0.5000 0.5000; neighbours 1 Mn at 1.91 Å, 1 Bi at 2.06 Å, 2 Eu at 2.81 Å, 2 K at 2.81 Å
Volume 125.4 Å³ per formula unit, formation energy -422 kcal/mol
Same arrangement of atoms: BaSrDyWO6, BaCaDyNbO6, PrEuNbVO6, SrEuSnSbO6

---

### Li4Co3OF8
Space group Cm (No. 8), 32 atoms in the conventional cell
Cell: a = 9.526 Å, b = 2.826 Å, c = 11.273 Å, β = 101.78 °
Li ×2 at 0.3692 0.5000 0.4417; neighbours 6 F at 1.94–2.05 Å
Li ×2 at 0.2700 0.5000 0.1285; neighbours 6 F at 1.92–2.19 Å
Li ×2 at 0.1503 0.0000 0.5530; neighbours 6 F at 1.98–2.08 Å
Li ×2 at 0.4909 0.5000 0.0068; neighbours 5 F at 1.99–2.05 Å, 1 O at 2.07 Å
Co ×2 at 0.4232 0.0000 0.7276; neighbours 2 O at 2.02 Å, 4 F at 2.11–2.15 Å
Co ×2 at 0.2365 0.0000 0.8791; neighbours 2 O at 1.99 Å, 4 F at 2.07–2.13 Å
Co ×2 at 0.0712 0.5000 0.2976; neighbours 7 F at 2.04–2.19 Å
O ×2 at 0.3630 0.5000 0.8348; neighbours 4 Co at 1.99–2.02 Å, 1 Li at 2.07 Å
F ×2 at 0.3661 0.0000 0.0540; neighbours 4 Li at 1.96–1.99 Å, 1 Co at 2.10 Å
F ×2 at 0.4132 0.5000 0.2756; neighbours 2 Li at 1.92–2.00 Å, 2 Co at 2.04 Å
F ×2 at 0.3126 0.5000 0.5971; neighbours 3 Li at 1.94–2.08 Å, 2 Co at 2.15 Å
F ×2 at 0.2123 0.0000 0.3922; neighbours 3 Li at 2.02–2.05 Å, 2 Co at 2.09 Å
F ×2 at 0.1278 0.0000 0.1686; neighbours 3 Li at 2.01–2.07 Å, 2 Co at 2.17 Å
F ×2 at 0.0838 0.0000 0.7126; neighbours 1 Li at 2.03 Å, 3 Co at 2.11 Å
F ×2 at 0.1203 0.5000 0.9530; neighbours 3 Li at 2.05–2.19 Å, 2 Co at 2.07 Å
F ×2 at 0.0165 0.5000 0.4770; neighbours 4 Li at 1.97 Å, 1 Co at 2.19 Å
Volume 148.5 Å³ per formula unit, formation energy -940 kcal/mol

---

### ThUCu4Si4
Space group P4/mmm (No. 123), 10 atoms in the conventional cell
Cell: a = 4.023 Å, c = 9.898 Å
Th ×1 at 0.0000 0.0000 0.0000; neighbours 10 Si at 3.09–3.78 Å, 8 Cu at 3.20 Å, 4 Th at 4.02 Å
U ×1 at 0.5000 0.5000 0.5000; neighbours 10 Si at 3.07–3.75 Å, 8 Cu at 3.18 Å, 4 U at 4.02 Å
Cu ×4 at 0.0000 0.5000 0.2515; neighbours 4 Si at 2.39 Å, 4 Cu at 2.84 Å, 2 U at 3.18 Å, 2 Th at 3.20 Å
Si ×2 at 0.5000 0.5000 0.1214; neighbours 4 Cu at 2.39 Å, 1 Si at 2.40 Å, 4 Th at 3.09 Å, 1 U at 3.75 Å
Si ×2 at 0.0000 0.0000 0.6179; neighbours 1 Si at 2.33 Å, 4 Cu at 2.39 Å, 4 U at 3.07 Å, 1 Th at 3.78 Å
Volume 160.2 Å³ per formula unit, formation energy -119 kcal/mol

---

### NdCoSi
Space group P4/nmm (No. 129), 6 atoms in the conventional cell, origin choice 2
Cell: a = 3.965 Å, c = 7.070 Å
Nd ×2 at 0.2500 0.2500 0.6801; neighbours 6 Si at 2.98–3.57 Å, 4 Co at 3.01 Å, 8 Nd at 3.79–3.96 Å
Co ×2 at 0.7500 0.2500 0.0000; neighbours 4 Si at 2.34 Å, 4 Co at 2.80 Å, 4 Nd at 3.01 Å
Si ×2 at 0.7500 0.7500 0.8243; neighbours 4 Co at 2.34 Å, 6 Nd at 2.98–3.57 Å
Volume 55.6 Å³ per formula unit, formation energy -49 kcal/mol
Same arrangement of atoms: NdCoP